Relaxed crystal structure (computed, ±0.05 eV per atom)

### Mg3Si4
Space group P1 (No. 1), 14 atoms in the conventional cell
Cell: a = 5.419 Å, b = 7.198 Å, c = 7.771 Å, α = 108.42 °, β = 108.44 °, γ = 101.11 °
Mg ×1 at 0.1724 0.4954 0.4926; neighbours 6 Si at 2.75–2.98 Å, 1 Mg at 3.23 Å
Mg ×1 at 0.6033 0.5371 0.2369; neighbours 5 Si at 2.77–2.99 Å, 5 Mg at 3.07–3.43 Å
Mg ×1 at 0.4082 0.1255 0.7950; neighbours 8 Si at 2.65–3.05 Å, 2 Mg at 3.22–3.43 Å
Mg ×1 at 0.3671 0.0912 0.2314; neighbours 8 Si at 2.66–3.12 Å, 3 Mg at 3.02–3.36 Å
Mg ×1 at 0.0733 0.6322 0.0641; neighbours 5 Si at 2.62–2.97 Å, 4 Mg at 3.02–3.29 Å
Mg ×1 at 0.8617 0.8310 0.7736; neighbours 8 Si at 2.66–3.07 Å, 3 Mg at 3.08–3.36 Å
Si ×1 at 0.8380 0.1481 0.6204; neighbours 4 Si at 2.40–2.50 Å, 4 Mg at 2.89–3.12 Å
Si ×1 at 0.8253 0.1049 0.1515; neighbours 3 Si at 2.46–2.54 Å, 5 Mg at 2.74–3.07 Å
Si ×1 at 0.9794 0.9285 0.3824; neighbours 3 Si at 2.42–2.54 Å, 4 Mg at 2.77–2.97 Å
Si ×1 at 0.4104 0.8580 0.4574; neighbours 2 Si at 2.42–2.44 Å, 6 Mg at 2.73–2.99 Å
Si ×1 at 0.0754 0.2504 0.9847; neighbours 2 Si at 2.46–2.50 Å, 5 Mg at 2.62–2.81 Å
Si ×1 at 0.5454 0.5167 0.8394; neighbours 2 Si at 2.35–2.48 Å, 5 Mg at 2.63–2.96 Å
Si ×1 at 0.6933 0.4254 0.5610; neighbours 2 Si at 2.40–2.48 Å, 5 Mg at 2.66–2.88 Å
Si ×1 at 0.4003 0.8090 0.9093; neighbours 2 Si at 2.35–2.49 Å, 6 Mg at 2.69–3.00 Å
Volume 129.0 Å³ per formula unit, formation energy 0.76 eV per formula unit

Relaxed crystal structures (±3 kJ/mol per atom)

### Li4V3P8O29
Space group P1 (No. 1), 88 atoms in the conventional cell
Cell: a = 9.521 Å, b = 9.590 Å, c = 14.271 Å, α = 89.13 °, β = 89.15 °, γ = 60.38 °
Li: neighbours 3 to 5 O at 1.85–2.38 Å
V: neighbours 6 O at 1.72–2.02 Å
P: neighbours 4 O at 1.45–1.64 Å
O: neighbours 1 to 2 P at 1.45–1.64 Å, 0 to 2 Li at 1.85–2.38 Å, 0 to 1 V at 1.72–2.02 Å
Volume 566.4 Å³ per formula unit, formation energy -10273 kJ/mol

---

### Sr2CaIrO6
Space group P2_1/c (No. 14), 20 atoms in the conventional cell
Cell: a = 5.724 Å, b = 5.828 Å, c = 9.923 Å, β = 124.91 °
Sr ×4 at 0.7406 0.0437 0.2502; neighbours 10 O at 2.51–3.35 Å
Ca ×2 at 0.0000 0.5000 0.5000; neighbours 6 O at 2.26–2.28 Å
Ir ×2 at 0.5000 0.0000 0.5000; neighbours 6 O at 1.92 Å
O ×4 at 0.8068 0.0230 0.7285; neighbours 1 Ir at 1.92 Å, 1 Ca at 2.26 Å, 4 Sr at 2.51–3.35 Å
O ×4 at 0.3587 0.7305 0.5442; neighbours 1 Ir at 1.93 Å, 1 Ca at 2.28 Å, 3 Sr at 2.53–2.85 Å
O ×4 at 0.2695 0.3105 0.0390; neighbours 1 Ir at 1.92 Å, 1 Ca at 2.26 Å, 3 Sr at 2.52–2.86 Å
Volume 135.7 Å³ per formula unit, formation energy -2253 kJ/mol

---

### Li3V2F12
Space group Pc (No. 7), 34 atoms in the conventional cell
Cell: a = 4.857 Å, b = 8.533 Å, c = 9.256 Å, β = 92.28 °
Li ×2 at 0.0055 0.8792 0.8988; neighbours 6 F at 1.85–2.37 Å
Li ×2 at 0.5055 0.3388 0.6046; neighbours 6 F at 1.93–2.23 Å
Li ×2 at 0.9949 0.8165 0.6079; neighbours 6 F at 1.90–2.12 Å
V ×2 at 0.9984 0.4968 0.8664; neighbours 6 F at 1.74–1.82 Å
V ×2 at 0.5033 0.9980 0.6351; neighbours 6 F at 1.77–1.90 Å
F ×2 at 0.8308 0.6453 0.9732; neighbours 1 V at 1.82 Å, 2 Li at 2.04–2.29 Å
F ×2 at 0.2909 0.5110 0.9876; neighbours 1 V at 1.78 Å, 1 Li at 1.95 Å
F ×2 at 0.8614 0.3517 0.9779; neighbours 1 V at 1.76 Å, 1 Li at 1.97 Å
F ×2 at 0.1291 0.6557 0.7640; neighbours 1 V at 1.79 Å, 2 Li at 2.08–2.37 Å
F ×2 at 0.7042 0.4873 0.7486; neighbours 1 V at 1.76 Å, 1 Li at 2.05 Å
F ×2 at 0.1706 0.3630 0.7611; neighbours 1 V at 1.74 Å, 1 Li at 2.23 Å
F ×2 at 0.2020 0.9774 0.7489; neighbours 1 V at 1.84 Å, 2 Li at 1.91–2.12 Å
F ×2 at 0.7023 0.8525 0.7439; neighbours 1 V at 1.85 Å, 2 Li at 1.96–2.03 Å
F ×2 at 0.6496 0.1603 0.7286; neighbours 1 V at 1.77 Å, 1 Li at 2.02 Å
F ×2 at 0.3394 0.8520 0.5228; neighbours 1 V at 1.79 Å, 1 Li at 1.90 Å
F ×2 at 0.8028 0.9897 0.5129; neighbours 2 Li at 1.85–1.94 Å, 1 V at 1.88 Å
F ×2 at 0.3222 0.1571 0.5229; neighbours 1 V at 1.90 Å, 2 Li at 1.91–1.93 Å
Volume 191.7 Å³ per formula unit, formation energy -4795 kJ/mol

---

### Ca2Mo2O5
Space group Pbam (No. 55), 18 atoms in the conventional cell
Cell: a = 5.355 Å, b = 10.679 Å, c = 3.825 Å
Ca ×4 at 0.6309 0.3483 0.0000; neighbours 10 O at 2.33–3.11 Å
Mo ×4 at 0.6336 0.0835 0.5000; neighbours 5 O at 1.91–2.56 Å, 1 Mo at 2.29 Å
O ×2 at 0.0000 0.0000 0.5000; neighbours 2 Mo at 2.16 Å, 4 Ca at 2.60 Å
O ×4 at 0.6085 0.7853 0.5000; neighbours 2 Mo at 1.91–2.56 Å, 4 Ca at 2.46–2.71 Å
O ×4 at 0.7952 0.6074 0.0000; neighbours 2 Mo at 1.97 Å, 4 Ca at 2.33–3.11 Å
Volume 109.4 Å³ per formula unit, formation energy -2094 kJ/mol